# Crystal structure (computed, from a machine-learned potential, ±0.03 eV/atom)

### MgNiMnP2O9
Space group Pnma (No. 62), 56 atoms in the conventional cell
Cell: a = 13.942 Å, b = 6.117 Å, c = 7.097 Å
Mg ×4 at 0.2795 0.2500 0.3574; neighbours 6 O at 2.11–2.57 Å
Mn ×4 at 0.3797 0.2500 0.8486; neighbours 6 O at 1.71–2.13 Å
Ni ×4 at 0.5000 0.0000 0.5000; neighbours 6 O at 1.98–2.09 Å
P ×4 at 0.4329 0.7500 0.8633; neighbours 4 O at 1.49–1.54 Å
P ×4 at 0.1965 0.2500 0.8976; neighbours 4 O at 1.52–1.57 Å
O ×8 at 0.8606 0.5374 0.1042; neighbours 1 P at 1.52 Å, 1 Ni at 2.09 Å, 1 Mg at 2.11 Å
O ×4 at 0.9837 0.7500 0.8253; neighbours 1 P at 1.51 Å, 2 Ni at 1.98 Å
O ×4 at 0.4442 0.2500 0.6434; neighbours 1 Mn at 1.71 Å, 2 Ni at 1.99 Å
O ×4 at 0.2623 0.2500 0.7184; neighbours 1 P at 1.57 Å, 1 Mn at 1.88 Å, 1 Mg at 2.57 Å
O ×8 at 0.8608 0.9414 0.6263; neighbours 1 P at 1.54 Å, 1 Mn at 1.91 Å, 1 Mg at 2.28 Å
O ×4 at 0.7714 0.2500 0.4400; neighbours 1 P at 1.56 Å, 1 Mg at 2.11 Å, 1 Mn at 2.13 Å
O ×4 at 0.9965 0.2500 0.5211; neighbours 1 P at 1.49 Å, 1 Mn at 1.87 Å
Volume 151.3 Å³ per formula unit, formation energy -2.317 eV/atom